Mixtures of solids and their lowest-energy products at 0 K (computed)

3 OsSe2 + 4 Ho ⟶ 3 Os + 2 Ho2Se3
Formation energies (eV): OsSe2 -0.90; Ho 0.00; Os 0.00; Ho2Se3 -10.76.
ΔE = 3×(0.00) + 2×(-10.76) − 3×(-0.90) − 4×(0.00) = -18.82 ± 0.5 eV

CoBr2 + PmBr3: no products of lower energy found

---

Isostructural OsGSe, G = P, As and Sb, P2_1/c (No. 14) (±3 kJ/mol per atom)

compound: OsPSe, OsAsSe, OsSbSe
a (Å): 5.916, 6.081, 6.357
b (Å): 5.924, 6.061, 6.299
c (Å): 6.002, 6.151, 6.400
β (°): 111.9, 112.4, 112.7
energy of formation (kJ/mol): -108, -87, -73

---

Mixtures of solids and their lowest-energy products at 0 K

OsSe2 + 2 Sr → Os + 2 SrSe
Formation energies (kJ/mol): OsSe2 −86.7; Sr 0.0; Os 0.0; SrSe −459.5.
ΔE = 1×(0.0) + 2×(−459.5) − 1×(−86.7) − 2×(0.0) ≈ −832 ± 18 kJ/mol

CeF3 + La → Ce + LaF3
Formation energies (kJ/mol): CeF3 −1710; La 0; Ce 0; LaF3 −1725.
ΔE = 1×(0) + 1×(−1725) − 1×(−1710) − 1×(0) = −15 ± 10 kJ/mol

2 SbF5 + 5 Be → 2 Sb + 5 BeF2
Formation energies (kJ/mol): SbF5 −1347; Be 0; Sb 0; BeF2 −1035.
ΔE = 2×(0) + 5×(−1035) − 2×(−1347) − 5×(0) = −2481 ± 30 kJ/mol